Reactions of Lu2S3 with sulfides of the lanthanides (computed, from a machine-learned potential, ±11 kJ/mol)

element,reaction,energy per formula unit of product (kJ/mol),change in volume (%)
La,La2S3 + Lu2S3 = 2 LaLuS3,-11,-1.6
Ce,Ce2S3 + Lu2S3 = 2 CeLuS3,-14,-4.2
Pr,Pr2S3 + Lu2S3 = 2 PrLuS3,-11,-4.2
Nd,Nd2S3 + Lu2S3 = 2 NdLuS3,-10,-4.2

Reactions of Tm2S3 with sulfides of the lanthanides (±3 kcal/mol)

| element | reaction | energy per formula unit of product (kcal/mol) | change in volume (%) |
| --- | --- | --- | --- |
| La | La2S3 + Tm2S3 → 2 LaTmS3 | -4 | -5.9 |
| Ce | Ce2S3 + Tm2S3 → 2 CeTmS3 | -3 | -5.8 |
| Pr | Pr2S3 + Tm2S3 → 2 PrTmS3 | -2 | -6.3 |
| Nd | Nd2S3 + Tm2S3 → 2 NdTmS3 | -2 | -6.4 |